Crystal structures (computed, machine-learned potential, ±0.7 kcal/mol per atom)

### KSe2O6
Space group P2_1/c (No. 14), 36 atoms in the conventional cell
Cell: a = 6.129 Å, b = 15.483 Å, c = 6.052 Å, β = 95.80 °
K ×4 at 0.2150 0.5009 0.7760; neighbours 8 O at 2.68–3.05 Å
Se ×4 at 0.3289 0.8568 0.8226; neighbours 4 O at 1.61–1.82 Å
Se ×4 at 0.6990 0.6701 0.7422; neighbours 3 O at 1.62–1.82 Å
O ×4 at 0.1105 0.8994 0.9017; neighbours 1 Se at 1.61 Å, 2 K at 2.68–2.76 Å
O ×4 at 0.5331 0.6047 0.5405; neighbours 2 Se at 1.82 Å, 2 K at 3.00–3.05 Å
O ×4 at 0.4198 0.9040 0.6124; neighbours 1 Se at 1.61 Å, 2 K at 2.72 Å
O ×4 at 0.8568 0.5941 0.8514; neighbours 1 Se at 1.62 Å, 2 K at 2.70–2.76 Å
O ×4 at 0.3422 0.7531 0.8266; neighbours 1 Se at 1.61 Å
O ×4 at 0.8184 0.7424 0.6028; neighbours 1 Se at 1.62 Å
Volume 142.8 Å³ per formula unit, formation energy -186 kcal/mol

### KSe2O
Space group P1 (No. 1), 8 atoms in the conventional cell
Cell: a = 4.898 Å, b = 5.393 Å, c = 8.175 Å, α = 104.18 °, β = 103.70 °, γ = 91.59 °
K ×1 at 0.0276 0.1231 0.4637; neighbours 3 O at 2.79 Å, 4 Se at 3.35–3.77 Å
K ×1 at 0.2215 0.9392 0.9909; neighbours 3 O at 2.71–3.53 Å, 6 Se at 3.23–4.04 Å
Se ×1 at 0.5559 0.5189 0.3104; neighbours 1 O at 1.72 Å, 1 Se at 2.30 Å
Se ×1 at 0.6863 0.3893 0.7921; neighbours 1 O at 1.69 Å, 2 Se at 2.29–2.57 Å
Se ×1 at 0.8483 0.5000 0.1260; neighbours 2 Se at 2.30–2.57 Å, 6 K at 3.49–4.04 Å
Se ×1 at 0.5959 0.9516 0.7164; neighbours 1 Se at 2.29 Å, 4 K at 3.23–3.53 Å
O ×1 at 0.0274 0.4393 0.7902; neighbours 1 Se at 1.69 Å, 3 K at 2.79–3.53 Å
O ×1 at 0.4751 0.2111 0.3207; neighbours 1 Se at 1.72 Å, 3 K at 2.71–2.80 Å
Volume 101.3 Å³ per formula unit, formation energy -78 kcal/mol

### K2Se4O
Space group Cc (No. 9), 28 atoms in the conventional cell
Cell: a = 8.887 Å, b = 8.228 Å, c = 10.719 Å, β = 91.77 °
K ×4 at 0.3671 0.7847 0.3262; neighbours 2 O at 2.76–3.33 Å, 5 Se at 3.14–3.51 Å
K ×4 at 0.2854 0.7576 0.9520; neighbours 1 O at 2.56 Å, 6 Se at 3.16–4.10 Å
Se ×4 at 0.5742 0.0736 0.1913; neighbours 2 Se at 2.35–2.38 Å, 4 K at 3.36–4.10 Å
Se ×4 at 0.4180 0.3026 0.1451; neighbours 2 Se at 2.35–2.38 Å, 3 K at 3.51–3.94 Å
Se ×4 at 0.5972 0.0692 0.4106; neighbours 1 Se at 2.35 Å, 4 K at 3.14–3.22 Å
Se ×4 at 0.0808 0.0284 0.1497; neighbours 1 O at 1.72 Å, 1 Se at 2.35 Å
O ×4 at 0.1106 0.0788 0.3047; neighbours 1 Se at 1.72 Å, 3 K at 2.56–3.33 Å
Volume 195.9 Å³ per formula unit, formation energy -131 kcal/mol